## Average Li voltages between lowest structures, 0 K (computed, from a machine-learned potential, ±0.17 V)

- TiP4O12: step TiP4O12 to LiTiP4O12, Li per unit of it 0 to 1, voltage against Li metal 3.97 V

## TiP2O8 polymorphs (±1.7 kcal/mol)

1) P1, 153.3 Å³ per formula unit, energy above the lowest 0.9 kcal/mol
   Ti: 6 O at 1.86–2.03 Å
   P: 4 O at 1.50–1.57 Å
   O: 1 P at 1.50–1.57 Å, 0 to 1 Ti at 1.86–2.03 Å

2) P-1, 150.0 Å³ per formula unit, energy above the lowest 0.0 kcal/mol
   Ti: 6 O at 1.86–2.03 Å
   P: 4 O at 1.50–1.56 Å
   O: 1 P at 1.50–1.56 Å, 0 to 1 Ti at 1.86–2.03 Å

## Li2TiP5O15 polymorphs (±15 kJ/mol)

A) P2_1/m, 292.8 Å³ per formula unit, energy above the lowest 0.0 kJ/mol; a = 5.164 Å, b = 13.680 Å, c = 8.493 Å, β = 102.6 °
   Li: 3 O at 1.89–1.98 Å
   Ti: 6 O at 2.01–2.07 Å
   P: 4 O at 1.46–1.61 Å
   O: 1 to 2 P at 1.46–1.61 Å, 0 to 2 Li at 1.89–1.98 Å, 0 to 1 Ti at 2.01–2.07 Å
B) P2/c, 347.2 Å³ per formula unit, energy above the lowest 8.6 kJ/mol; a = 5.240 Å, b = 11.072 Å, c = 12.868 Å, β = 111.6 °
   Li: 3 O at 1.86–1.92 Å
   Ti: 6 O at 2.01–2.05 Å
   P: 4 O at 1.47–1.60 Å
   O: 1 to 2 P at 1.47–1.60 Å, 0 to 1 Ti at 2.01–2.05 Å, 0 to 2 Li at 1.86–1.92 Å